Reaction energies between solids at 0 K (computed, from a machine-learned potential)

2 LiCl + ZnSe -> Li2Se + ZnCl2   157 ± 17 kJ/mol
Li2Te + 2 NaF -> 2 LiF + Na2Te   -61 ± 20 kJ/mol
3 Na2Te + 2 LuBr3 -> 6 NaBr + Lu2Te3   -391 ± 50 kJ/mol
3 CaF2 + Al2Te3 -> 3 CaTe + 2 AlF3   -156 ± 40 kJ/mol
4 CsBr + ZrSe2 -> 2 Cs2Se + ZrBr4   596 ± 30 kJ/mol
3 Na2S + 2 NdI3 -> 6 NaI + Nd2S3   -605 ± 40 kJ/mol
6 AgI + Sr3N2 -> 2 Ag3N + 3 SrI2   -406 ± 60 kJ/mol
3 MgTe + Sc2S3 -> 3 MgS + Sc2Te3   -10 ± 30 kJ/mol
Li2Se + CaBr2 -> 2 LiBr + CaSe   -43 ± 17 kJ/mol
3 CdSe + La2S3 -> 3 CdS + La2Se3   63 ± 30 kJ/mol


2 ZnI2 + HfTe2 → 2 ZnTe + HfI4   −10 ± 30 kJ/mol
2 SrBr2 + HfSe2 → 2 SrSe + HfBr4   237 ± 30 kJ/mol
3 CaTe + 2 ScF3 → 3 CaF2 + Sc2Te3   13 ± 40 kJ/mol
4 GdN + 3 HfCl4 → 4 GdCl3 + Hf3N4   −895 ± 80 kJ/mol
Li2O + CaI2 → 2 LiI + CaO   −41 ± 10 kJ/mol
Cd3N2 + 2 GaCl3 → 3 CdCl2 + 2 GaN   −631 ± 40 kJ/mol


3 NaCl + LuI3 -> 3 NaI + LuCl3   -27 ± 7 kJ/mol
2 RbBr + CdCl2 -> 2 RbCl + CdBr2   -6 ± 5 kJ/mol
NdN + LuCl3 -> NdCl3 + LuN   -166 ± 20 kJ/mol
6 CsBr + Y2O3 -> 3 Cs2O + 2 YBr3   1639 ± 30 kJ/mol